## Relaxed crystal structures (calculated, machine-learned potential, ±1.2 kcal/mol per atom)

### MnPdAs
Space group P-62m (No. 189), 9 atoms in the conventional cell
Cell: a = 6.620 Å, c = 3.762 Å
Mn ×3 at 0.0000 0.5926 0.5000; neighbours 5 As at 2.70–2.75 Å, 6 Pd at 2.90–3.02 Å, 4 Mn at 3.48 Å
As ×2 at 0.6667 0.3333 0.0000; neighbours 3 Pd at 2.48 Å, 6 Mn at 2.75 Å
As ×1 at 0.0000 0.0000 0.5000; neighbours 6 Pd at 2.55 Å, 3 Mn at 2.70 Å
Pd ×3 at 0.0000 0.2601 0.0000; neighbours 4 As at 2.48–2.55 Å, 6 Mn at 2.90–3.02 Å, 2 Pd at 2.98 Å
Volume 47.6 Å³ per formula unit, formation energy -30 kcal/mol
Same arrangement of atoms: CrRhAs, CrNiAs

---

### Ba3Tm4O9
Space group R3 (No. 146), 48 atoms in the conventional cell
Cell: a = 6.017 Å, c = 25.089 Å
Ba ×3 at 0.6667 0.3333 0.3337; neighbours 9 O at 2.76–3.40 Å
Ba ×3 at 0.3333 0.6667 0.5027; neighbours 9 O at 2.76–3.40 Å
Ba ×3 at 0.0000 0.0000 0.4189; neighbours 12 O at 2.67–3.35 Å
Tm ×3 at 0.0000 0.0000 0.5752; neighbours 6 O at 2.18–2.37 Å
Tm ×3 at 0.6667 0.3333 0.4694; neighbours 6 O at 2.19–2.25 Å
Tm ×3 at 0.6667 0.3333 0.5945; neighbours 6 O at 2.18–2.37 Å
Tm ×3 at 0.3333 0.6667 0.3669; neighbours 6 O at 2.19–2.26 Å
O ×9 at 0.8946 0.6803 0.6410; neighbours 3 Tm at 2.18–2.37 Å, 3 Ba at 2.76–3.40 Å
O ×9 at 0.8807 0.6535 0.5284; neighbours 3 Tm at 2.18–2.37 Å, 3 Ba at 2.76–3.40 Å
O ×9 at 0.5565 0.5566 0.4182; neighbours 2 Tm at 2.19 Å, 4 Ba at 2.67–3.35 Å
Volume 262.2 Å³ per formula unit, formation energy -1318 kcal/mol
Same arrangement of atoms: Ba3Dy4O9, Ba3Y4O9, Ba3Lu4O9